## Crystal structure (calculated, ±0.7 kcal/mol per atom)

ZrBr3
Space group P-62m (No. 189), 8 atoms in the conventional cell
Cell: a = 6.688 Å, c = 6.260 Å
Zr ×2 at 0.0000 0.0000 0.2370; neighbours 6 Br at 2.66–2.71 Å
Br ×3 at 0.6788 0.0000 0.5000; neighbours 2 Zr at 2.71 Å
Br ×3 at 0.6704 0.6704 0.0000; neighbours 2 Zr at 2.66 Å
Volume 121.2 Å³ per formula unit, formation energy -144 kcal/mol